Numbers of Te neighbours of Cr, 32 sites with Te alone (calculated, machine-learned potential)

| neighbours | share |
| --- | --- |
| 6 | 88% |
| 4 | 12% |

* * *

Median bond lengths in relaxed crystals

| bond | neighbours | average length, median (Å) | average length, middle 80% (Å) | crystals | example |
| --- | --- | --- | --- | --- | --- |
| Cr–Te | 4 | 2.69 | 2.68–2.72 | 4 | Cr3CdTe4 |
| Cr–Te | 6 | 2.71 | 2.70–2.77 | 23 | RbCr5Te8 |

* * *

Crystal structures of Cr5Te8 (±8 kJ/mol)

1) P-3m1, 317.9 Å³ per formula unit, relative energy 14.1 kJ/mol; a = 7.802 Å, c = 6.031 Å
   Cr (0.500, 0.500, 0.500): 6 Te at 2.70 Å
   Cr (0.000, 0.000, 0.000): 6 Te at 2.72 Å, 2 Cr at 3.02 Å
   Cr (0.000, 0.000, 0.500): 6 Te at 2.74 Å, 2 Cr at 3.02 Å
   Te (0.667, 0.333, 0.748): 3 Cr at 2.70 Å
   Te (0.168, 0.337, 0.752): 4 Cr at 2.71–2.74 Å
2) C2/m, 317.7 Å³ per formula unit, relative energy 0.0 kJ/mol; a = 12.032 Å, b = 7.822 Å, c = 8.984 Å, β = 131.3 °
   Cr (0.000, 0.267, 0.500): 6 Te at 2.67–2.76 Å
   Cr (0.765, 0.500, 0.012): 6 Te at 2.67–2.78 Å, 1 Cr at 3.12 Å
   Cr (0.000, 0.000, 0.000): 6 Te at 2.71–2.73 Å, 2 Cr at 3.12 Å
   Te (0.052, 0.500, 0.334): 3 Cr at 2.67 Å
   Te (0.209, 0.248, 0.171): 4 Cr at 2.71–2.74 Å
   Te (0.032, 0.000, 0.330): 4 Cr at 2.73–2.78 Å

* * *

Mixtures of solids and their lowest-energy products at 0 K

Cr2Te3 + W: no products of lower energy found
YN + Lu → Y + LuN   -4 ± 6 kcal/mol
IrO2 + OsO2: no products of lower energy found
TcF4 + YbF3: no products of lower energy found
ZrO2 + B2O3 → ZrB2O5   -6 ± 3 kcal/mol
FeCl2 + SiCl4: no products of lower energy found
BeF2 + Ga: no products of lower energy found
IrO2 + Al2O3: no products of lower energy found